# Crystal structures (calculated, ±0.07 eV/atom)

### Ga2Mo8GeS16
Space group P1 (No. 1), 27 atoms in the conventional cell
Cell: a = 6.826 Å, b = 6.853 Å, c = 11.400 Å, α = 90.25 °, β = 99.26 °, γ = 90.03 °
Ga ×1 at 0.5645 0.9908 0.7212; neighbours 4 S at 2.25–2.31 Å
Ga ×1 at 0.9519 0.5066 0.2813; neighbours 4 S at 2.26–2.29 Å
Ge ×1 at 0.3943 0.3563 0.9952; neighbours 2 S at 2.52–2.62 Å, 2 Mo at 2.53–2.54 Å
Mo ×1 at 0.4279 0.7997 0.2079; neighbours 5 S at 2.29–2.52 Å, 3 Mo at 2.72–2.86 Å
Mo ×1 at 0.0405 0.2948 0.6271; neighbours 6 S at 2.35–2.59 Å, 3 Mo at 2.70–2.89 Å
Mo ×1 at 0.2608 0.0048 0.3716; neighbours 6 S at 2.34–2.59 Å, 3 Mo at 2.72–2.88 Å
Mo ×1 at 0.8652 0.5080 0.7963; neighbours 5 S at 2.28–2.54 Å, 3 Mo at 2.82–2.86 Å
Mo ×1 at 0.6822 0.0044 0.3714; neighbours 6 S at 2.34–2.60 Å, 3 Mo at 2.72–2.88 Å
Mo ×1 at 0.2831 0.5035 0.7926; neighbours 5 S at 2.33–2.60 Å, 1 Ge at 2.53 Å, 3 Mo at 2.70–2.86 Å
Mo ×1 at 0.4286 0.2171 0.2039; neighbours 5 S at 2.32–2.58 Å, 1 Ge at 2.54 Å, 3 Mo at 2.78–2.86 Å
Mo ×1 at 0.0406 0.7171 0.6281; neighbours 6 S at 2.35–2.59 Å, 3 Mo at 2.73–2.89 Å
S ×1 at 0.5907 0.2760 0.8320; neighbours 1 Ga at 2.31 Å, 1 Ge at 2.52 Å, 2 Mo at 2.54–2.60 Å
S ×1 at 0.9784 0.7756 0.4013; neighbours 1 Ga at 2.28 Å, 3 Mo at 2.54–2.59 Å
S ×1 at 0.1934 0.5135 0.1671; neighbours 1 Ga at 2.26 Å, 2 Mo at 2.52–2.58 Å
S ×1 at 0.8005 0.0053 0.5997; neighbours 1 Ga at 2.29 Å, 3 Mo at 2.56–2.60 Å
S ×1 at 0.6425 0.5154 0.1681; neighbours 1 Ga at 2.29 Å, 2 Mo at 2.52–2.58 Å, 1 Ge at 2.62 Å
S ×1 at 0.2624 0.0047 0.5991; neighbours 1 Ga at 2.30 Å, 3 Mo at 2.54–2.59 Å
S ×1 at 0.5908 0.7263 0.8392; neighbours 1 Ga at 2.25 Å, 2 Mo at 2.51–2.58 Å
S ×1 at 0.9786 0.2365 0.3997; neighbours 1 Ga at 2.29 Å, 3 Mo at 2.55–2.59 Å
S ×1 at 0.4817 0.2684 0.4075; neighbours 3 Mo at 2.32–2.34 Å
S ×1 at 0.0876 0.7697 0.8376; neighbours 3 Mo at 2.35–2.38 Å
S ×1 at 0.6817 0.0072 0.1631; neighbours 3 Mo at 2.35–2.37 Å
S ×1 at 0.2941 0.5072 0.5894; neighbours 3 Mo at 2.33–2.35 Å
S ×1 at 0.1519 0.0085 0.1625; neighbours 3 Mo at 2.35–2.38 Å
S ×1 at 0.7662 0.5059 0.5957; neighbours 3 Mo at 2.28–2.35 Å
S ×1 at 0.4814 0.7401 0.4079; neighbours 3 Mo at 2.29–2.35 Å
S ×1 at 0.0785 0.2367 0.8334; neighbours 3 Mo at 2.36–2.39 Å
Volume 526.3 Å³ per formula unit, formation energy −0.757 eV/atom

---

### Ce4SnO10
Space group R-3m (No. 166), 45 atoms in the conventional cell
Cell: a = 3.776 Å, c = 45.895 Å
Ce ×6 at 0.6667 0.3333 0.7303; neighbours 8 O at 2.31–2.37 Å
Ce ×6 at 0.0000 0.0000 0.7991; neighbours 8 O at 2.32–2.36 Å
Sn ×3 at 0.0000 0.0000 0.0000; neighbours 8 O at 2.11–2.27 Å
O ×6 at 0.0000 0.0000 0.9541; neighbours 1 Sn at 2.11 Å, 3 Ce at 2.33 Å
O ×6 at 0.3333 0.6667 0.8163; neighbours 4 Ce at 2.32–2.36 Å
O ×6 at 0.6667 0.3333 0.8847; neighbours 4 Ce at 2.32–2.37 Å
O ×6 at 0.6667 0.3333 0.6801; neighbours 3 Sn at 2.27 Å, 1 Ce at 2.31 Å
O ×6 at 0.0000 0.0000 0.7476; neighbours 4 Ce at 2.32–2.36 Å
Volume 188.9 Å³ per formula unit, formation energy −3.354 eV/atom

---

### MgCu3TeS3Cl
Space group P1 (No. 1), 9 atoms in the conventional cell
Cell: a = 4.327 Å, b = 6.345 Å, c = 7.250 Å, α = 64.93 °, β = 84.71 °, γ = 87.37 °
Mg ×1 at 0.0602 0.1341 0.7375; neighbours 1 Cl at 2.50 Å, 3 S at 2.51–2.65 Å
Cu ×1 at 0.3358 0.8559 0.2810; neighbours 2 S at 2.24 Å, 1 Cl at 2.47 Å
Cu ×1 at 0.2909 0.2903 0.0247; neighbours 2 S at 2.16 Å, 1 Te at 2.77 Å
Cu ×1 at 0.7196 0.2153 0.2847; neighbours 2 S at 2.25–2.28 Å, 1 Cl at 2.46 Å
Te ×1 at 0.7376 0.5707 0.7389; neighbours 2 S at 2.42–2.48 Å, 1 Cu at 2.77 Å
S ×1 at 0.5166 0.0204 0.9518; neighbours 2 Cu at 2.16–2.24 Å, 2 Mg at 2.51–2.65 Å
S ×1 at 0.0101 0.9341 0.5043; neighbours 2 Cu at 2.25 Å, 1 Te at 2.48 Å, 1 Mg at 2.54 Å
S ×1 at 0.9524 0.5439 0.0443; neighbours 2 Cu at 2.17–2.28 Å, 1 Te at 2.42 Å
Cl ×1 at 0.3685 0.4270 0.4362; neighbours 2 Cu at 2.46 Å, 1 Mg at 2.50 Å
Volume 179.5 Å³ per formula unit, formation energy −0.556 eV/atom

---

### UNiAl
Space group P-62m (No. 189), 9 atoms in the conventional cell
Cell: a = 6.682 Å, c = 4.042 Å
U ×3 at 0.4252 0.0000 0.5000; neighbours 6 Ni at 2.84–3.84 Å, 6 Al at 3.04–3.19 Å, 6 U at 3.45–4.04 Å
Al ×3 at 0.7648 0.0000 0.0000; neighbours 4 Ni at 2.56–2.62 Å, 2 Al at 2.72 Å, 6 U at 3.04–3.19 Å
Ni ×2 at 0.3333 0.6667 0.0000; neighbours 3 Al at 2.62 Å, 6 U at 2.84 Å
Ni ×1 at 0.0000 0.0000 0.5000; neighbours 6 Al at 2.56 Å, 6 U at 2.84–3.84 Å
Volume 52.1 Å³ per formula unit, formation energy −0.406 eV/atom

---

### Ba3La2I12
Space group P2_1/c (No. 14), 68 atoms in the conventional cell
Cell: a = 13.298 Å, b = 14.584 Å, c = 19.188 Å, β = 128.89 °
Ba ×4 at 0.2241 0.7189 0.4596; neighbours 8 I at 3.39–4.51 Å
Ba ×4 at 0.9992 0.3770 0.3794; neighbours 8 I at 3.42–3.62 Å
Ba ×4 at 0.9217 0.0119 0.3296; neighbours 8 I at 3.45–3.66 Å
La ×4 at 0.3027 0.1605 0.2768; neighbours 7 I at 3.18–3.29 Å
La ×4 at 0.5190 0.8180 0.3558; neighbours 7 I at 3.10–3.34 Å
I ×4 at 0.4586 0.2579 0.4709; neighbours 2 La at 3.24–3.34 Å, 1 Ba at 3.55 Å
I ×4 at 0.1262 0.8906 0.5265; neighbours 3 Ba at 3.42–3.50 Å
I ×4 at 0.2412 0.5001 0.4075; neighbours 3 Ba at 3.39–3.61 Å
I ×4 at 0.9488 0.6088 0.4198; neighbours 1 La at 3.18 Å, 3 Ba at 3.47–3.62 Å
I ×4 at 0.8246 0.8210 0.5221; neighbours 1 La at 3.23 Å, 2 Ba at 3.44–3.66 Å
I ×4 at 0.7056 0.3817 0.3476; neighbours 1 La at 3.22 Å, 2 Ba at 3.52–3.55 Å
I ×4 at 0.5386 0.0237 0.4120; neighbours 2 La at 3.14–3.21 Å, 1 Ba at 4.51 Å
I ×4 at 0.1758 0.0010 0.3176; neighbours 1 La at 3.25 Å, 2 Ba at 3.45–3.53 Å
I ×4 at 0.3426 0.3679 0.2342; neighbours 2 La at 3.26–3.30 Å, 1 Ba at 3.59 Å
I ×4 at 0.5642 0.6238 0.3140; neighbours 2 La at 3.10–3.21 Å
I ×4 at 0.2411 0.7205 0.2816; neighbours 1 La at 3.33 Å, 3 Ba at 3.54–3.56 Å
I ×4 at 0.0676 0.2847 0.2411; neighbours 1 La at 3.29 Å, 3 Ba at 3.47–3.62 Å
Volume 724.0 Å³ per formula unit, formation energy −1.880 eV/atom

---

### Ni21Zn2B20
Space group I4/mmm (No. 139), 86 atoms in the conventional cell
Cell: a = 7.164 Å, c = 14.225 Å
Zn ×4 at 0.5000 0.5000 0.3098; neighbours 10 Ni at 2.44–2.71 Å
Ni ×16 at 0.8002 0.5000 0.3992; neighbours 6 B at 2.10–2.17 Å, 1 Zn at 2.50 Å, 10 Ni at 2.56–3.04 Å
Ni ×8 at 0.5000 0.2398 0.0000; neighbours 8 B at 2.15–2.22 Å, 8 Ni at 2.64–2.71 Å
Ni ×8 at 0.7500 0.7500 0.2500; neighbours 6 B at 2.10–2.28 Å, 8 Ni at 2.53–2.99 Å, 2 Zn at 2.67 Å
Ni ×4 at 0.0000 0.5000 0.2500; neighbours 4 B at 1.98 Å, 8 Ni at 2.53–2.56 Å
Ni ×2 at 0.0000 0.0000 0.0000; neighbours 4 B at 2.05 Å, 8 Ni at 2.58 Å, 2 Zn at 2.71 Å
Ni ×4 at 0.5000 0.5000 0.1385; neighbours 8 B at 2.15 Å, 1 Zn at 2.44 Å, 8 Ni at 2.71–2.99 Å
B ×16 at 0.7994 0.5000 0.1545; neighbours 2 B at 1.77 Å, 7 Ni at 1.98–2.28 Å
B ×16 at 0.7929 0.7929 0.3942; neighbours 3 B at 1.77 Å, 6 Ni at 2.10–2.15 Å
B ×8 at 0.2019 0.2019 0.0000; neighbours 2 B at 1.77 Å, 7 Ni at 2.05–2.16 Å
Volume 365.0 Å³ per formula unit, formation energy −0.249 eV/atom

---

### Mn3Co
Space group P6_3/mmc (No. 194), 8 atoms in the conventional cell
Cell: a = 5.056 Å, c = 4.060 Å
Mn ×6 at 0.3342 0.1671 0.7500; neighbours 4 Co at 2.50–2.53 Å, 14 Mn at 2.50–3.56 Å
Co ×2 at 0.6667 0.3333 0.2500; neighbours 12 Mn at 2.50–2.53 Å
Volume 44.9 Å³ per formula unit, formation energy 0.019 eV/atom

---

### NdAg2
Space group Imma (No. 74), 12 atoms in the conventional cell
Cell: a = 4.767 Å, b = 6.966 Å, c = 8.140 Å
Nd ×4 at 0.5000 0.7500 0.4663; neighbours 12 Ag at 3.17–3.34 Å, 6 Nd at 3.53–4.77 Å
Ag ×8 at 0.0000 0.0394 0.3343; neighbours 4 Ag at 2.75–2.93 Å, 6 Nd at 3.17–3.34 Å
Volume 67.6 Å³ per formula unit, formation energy −0.242 eV/atom